Crystal structures of ErAsS (calculated, ±1.9 kJ/mol)

A) P2_1/m, 59.5 Å³ per formula unit, relative energy 0.0 kJ/mol
   Er: 5 S at 2.76–2.79 Å, 4 As at 3.02–3.08 Å
   As: 4 As at 2.53–2.83 Å, 4 Er at 3.02–3.08 Å
   S: 5 Er at 2.76–2.79 Å
B) Pnma, 59.5 Å³ per formula unit, relative energy 0.0 kJ/mol
   Er: 5 S at 2.76–2.79 Å, 4 As at 3.02–3.08 Å
   As: 4 As at 2.53–2.83 Å, 4 Er at 3.02–3.08 Å
   S: 5 Er at 2.76–2.79 Å

Crystal structures of ErAsSe (±0.5 kcal/mol)

A) P2_1/m, 64.0 Å³ per formula unit, relative energy 0.0 kcal/mol
   Er: 5 Se at 2.85–2.96 Å, 4 As at 3.01–3.09 Å
   As: 2 As at 2.56 Å, 4 Er at 3.01–3.09 Å
   Se: 5 Er at 2.85–2.96 Å

B) Pnma, 64.0 Å³ per formula unit, relative energy 0.0 kcal/mol
   Er: 5 Se at 2.85–2.96 Å, 4 As at 3.01–3.09 Å
   As: 2 As at 2.56 Å, 4 Er at 3.01–3.09 Å
   Se: 5 Er at 2.85–2.96 Å